## Relaxed crystal structures (calculated, ±0.7 kcal/mol per atom)

### Li4Co3Ni3Te2O16
Space group P1 (No. 1), 28 atoms in the conventional cell
Cell: a = 5.721 Å, b = 5.760 Å, c = 9.316 Å, α = 91.34 °, β = 90.46 °, γ = 119.62 °
Li ×1; neighbours 4 O at 1.88–1.96 Å
Li ×1; neighbours 4 O at 1.76–1.94 Å
Li ×1; neighbours 4 O at 1.74–1.93 Å
Li ×1; neighbours 4 O at 1.89–2.01 Å
Co ×1; neighbours 6 O at 1.85–2.01 Å
Co ×1; neighbours 6 O at 1.85–2.01 Å
Co ×1; neighbours 6 O at 1.85–2.02 Å
Ni ×1; neighbours 6 O at 1.94–2.08 Å
Ni ×1; neighbours 6 O at 1.94–2.11 Å
Ni ×1; neighbours 6 O at 1.83–2.13 Å
Te ×1; neighbours 6 O at 1.90–2.02 Å
Te ×1; neighbours 6 O at 1.90–1.98 Å
O ×1; neighbours 1 Li at 1.91 Å, 1 Te at 1.91 Å, 1 Co at 2.00 Å, 1 Ni at 2.08 Å
O ×1; neighbours 2 Co at 1.94 Å, 1 Li at 2.01 Å, 1 Te at 2.02 Å
O ×1; neighbours 2 Co at 1.85 Å, 1 Li at 1.88 Å, 1 Ni at 1.94 Å
O ×1; neighbours 1 Li at 1.74 Å, 2 Co at 1.87 Å, 1 Ni at 1.94 Å
O ×1; neighbours 1 Li at 1.76 Å, 2 Ni at 1.84–1.94 Å, 1 Co at 1.86 Å
O ×1; neighbours 1 Li at 1.93 Å, 1 Te at 1.93 Å, 1 Co at 2.02 Å, 1 Ni at 2.10 Å
O ×1; neighbours 1 Li at 1.89 Å, 1 Co at 1.89 Å, 1 Te at 1.96 Å, 1 Ni at 2.07 Å
O ×1; neighbours 1 Li at 1.91 Å, 1 Co at 1.91 Å, 1 Te at 1.96 Å, 1 Ni at 2.08 Å
O ×1; neighbours 1 Li at 1.94 Å, 1 Te at 1.98 Å, 2 Co at 2.01 Å
O ×1; neighbours 1 Te at 1.90 Å, 1 Li at 1.93 Å, 2 Ni at 1.97–2.07 Å
O ×1; neighbours 1 Co at 1.91 Å, 1 Li at 1.93 Å, 1 Te at 1.97 Å, 1 Ni at 2.11 Å
O ×1; neighbours 1 Co at 1.92 Å, 1 Li at 1.96 Å, 1 Te at 1.97 Å, 1 Ni at 2.13 Å
O ×1; neighbours 2 Ni at 1.83–1.94 Å, 1 Co at 1.85 Å, 1 Li at 1.93 Å
O ×1; neighbours 1 Te at 1.90 Å, 1 Li at 1.93 Å, 1 Co at 2.00 Å, 1 Ni at 2.07 Å
O ×1; neighbours 1 Li at 1.89 Å, 2 Ni at 1.93–2.04 Å, 1 Te at 1.95 Å
O ×1; neighbours 1 Te at 1.90 Å, 1 Li at 1.92 Å, 1 Co at 2.00 Å, 1 Ni at 2.05 Å
Volume 266.7 Å³ per formula unit, formation energy -969 kcal/mol

### Li4Co3Ni3Ti2O16
Space group P1 (No. 1), 28 atoms in the conventional cell
Cell: a = 5.623 Å, b = 5.638 Å, c = 9.208 Å, α = 89.06 °, β = 89.80 °, γ = 60.39 °
Li ×1; neighbours 4 O at 1.84–1.99 Å
Li ×1; neighbours 4 O at 1.74–1.87 Å
Li ×1; neighbours 4 O at 1.73–1.87 Å
Li ×1; neighbours 4 O at 1.87–2.04 Å
Ti ×1; neighbours 6 O at 1.81–2.11 Å
Ti ×1; neighbours 6 O at 1.86–2.15 Å
Co ×1; neighbours 6 O at 1.87–1.96 Å
Co ×1; neighbours 6 O at 1.86–1.95 Å
Co ×1; neighbours 6 O at 1.86–1.95 Å
Ni ×1; neighbours 6 O at 1.85–1.94 Å
Ni ×1; neighbours 6 O at 1.86–1.94 Å
Ni ×1; neighbours 6 O at 1.86–2.13 Å
O ×1; neighbours 1 Li at 1.87 Å, 1 Ti at 1.93 Å, 1 Ni at 1.94 Å, 1 Co at 1.95 Å
O ×1; neighbours 1 Li at 1.87 Å, 2 Co at 1.89 Å, 1 Ti at 2.00 Å
O ×1; neighbours 1 Ni at 1.85 Å, 2 Co at 1.86 Å, 1 Li at 1.99 Å
O ×1; neighbours 1 Li at 1.73 Å, 1 Ni at 1.86 Å, 2 Co at 1.87 Å
O ×1; neighbours 1 Li at 1.74 Å, 2 Ni at 1.86 Å, 1 Co at 1.87 Å
O ×1; neighbours 1 Ti at 1.81 Å, 1 Li at 1.86 Å, 1 Co at 1.93 Å, 1 Ni at 2.13 Å
O ×1; neighbours 1 Ni at 1.88 Å, 1 Li at 1.89 Å, 1 Co at 1.90 Å, 1 Ti at 2.11 Å
O ×1; neighbours 1 Ni at 1.86 Å, 1 Co at 1.89 Å, 1 Li at 1.90 Å, 1 Ti at 2.07 Å
O ×1; neighbours 1 Ti at 1.86 Å, 1 Li at 1.87 Å, 2 Co at 1.93–1.96 Å
O ×1; neighbours 1 Li at 1.85 Å, 2 Ni at 1.92–1.94 Å, 1 Ti at 1.96 Å
O ×1; neighbours 1 Ni at 1.87 Å, 1 Co at 1.89 Å, 1 Li at 1.91 Å, 1 Ti at 2.10 Å
O ×1; neighbours 1 Li at 1.84 Å, 1 Co at 1.88 Å, 1 Ti at 1.94 Å, 1 Ni at 2.03 Å
O ×1; neighbours 2 Ni at 1.86 Å, 1 Co at 1.86 Å, 1 Li at 2.04 Å
O ×1; neighbours 1 Li at 1.84 Å, 1 Ni at 1.93 Å, 1 Ti at 1.95 Å, 1 Co at 1.96 Å
O ×1; neighbours 2 Ni at 1.87–1.89 Å, 1 Li at 1.89 Å, 1 Ti at 2.15 Å
O ×1; neighbours 1 Li at 1.87 Å, 1 Ti at 1.90 Å, 1 Ni at 1.94 Å, 1 Co at 1.95 Å
Volume 253.8 Å³ per formula unit, formation energy -1199 kcal/mol

### Li4Co3Ni3W2O16
Space group P1 (No. 1), 28 atoms in the conventional cell
Cell: a = 5.719 Å, b = 5.759 Å, c = 9.474 Å, α = 90.01 °, β = 90.73 °, γ = 119.53 °
Li ×1; neighbours 4 O at 1.87–1.94 Å
Li ×1; neighbours 4 O at 1.79–1.98 Å
Li ×1; neighbours 4 O at 1.77–1.92 Å
Li ×1; neighbours 4 O at 1.93–1.99 Å
Co ×1; neighbours 6 O at 1.87–1.98 Å
Co ×1; neighbours 6 O at 1.88–2.00 Å
Co ×1; neighbours 6 O at 1.80–2.31 Å
Ni ×1; neighbours 6 O at 1.85–2.17 Å
Ni ×1; neighbours 6 O at 1.93–2.13 Å
Ni ×1; neighbours 6 O at 1.93–2.14 Å
W ×1; neighbours 6 O at 1.81–2.10 Å
W ×1; neighbours 6 O at 1.88–1.96 Å
O ×1; neighbours 1 W at 1.81 Å, 1 Li at 1.91 Å, 1 Ni at 2.08 Å, 1 Co at 2.27 Å
O ×1; neighbours 2 Co at 1.91 Å, 1 Li at 1.99 Å, 1 W at 2.09 Å
O ×1; neighbours 1 Ni at 1.85 Å, 2 Co at 1.87 Å, 1 Li at 1.94 Å
O ×1; neighbours 1 Li at 1.77 Å, 1 Ni at 1.86 Å, 2 Co at 1.89 Å
O ×1; neighbours 1 Li at 1.79 Å, 1 Co at 1.80 Å, 2 Ni at 1.93 Å
O ×1; neighbours 1 W at 1.82 Å, 1 Li at 1.88 Å, 1 Ni at 2.12 Å, 1 Co at 2.31 Å
O ×1; neighbours 1 Co at 1.89 Å, 1 Li at 1.93 Å, 1 W at 2.01 Å, 1 Ni at 2.06 Å
O ×1; neighbours 1 Co at 1.91 Å, 1 Ni at 1.92 Å, 1 Li at 1.95 Å, 1 W at 2.10 Å
O ×1; neighbours 1 W at 1.96 Å, 1 Li at 1.97 Å, 2 Co at 1.98–2.00 Å
O ×1; neighbours 1 W at 1.82 Å, 1 Li at 1.92 Å, 2 Ni at 2.13 Å
O ×1; neighbours 1 Li at 1.90 Å, 1 W at 1.92 Å, 1 Co at 2.06 Å, 1 Ni at 2.07 Å
O ×1; neighbours 1 Li at 1.87 Å, 1 W at 1.96 Å, 1 Co at 2.03 Å, 1 Ni at 2.07 Å
O ×1; neighbours 1 Co at 1.81 Å, 2 Ni at 1.97 Å, 1 Li at 1.98 Å
O ×1; neighbours 1 W at 1.88 Å, 1 Co at 1.96 Å, 1 Li at 1.98 Å, 1 Ni at 2.17 Å
O ×1; neighbours 1 Li at 1.91 Å, 1 W at 1.91 Å, 2 Ni at 2.06–2.08 Å
O ×1; neighbours 1 Li at 1.96 Å, 1 W at 1.96 Å, 1 Ni at 1.96 Å, 1 Co at 1.99 Å
Volume 271.4 Å³ per formula unit, formation energy -1134 kcal/mol